# Crystal structures (calculated, ±1.2 kcal/mol per atom)

### Li2CaPb
Space group Fm-3m (No. 225), 16 atoms in the conventional cell
Cell: a = 6.930 Å
Li ×8 at 0.2500 0.2500 0.7500; neighbours 4 Ca at 3.00 Å, 4 Pb at 3.00 Å
Ca ×4 at 0.0000 0.0000 0.5000; neighbours 8 Li at 3.00 Å, 6 Pb at 3.46 Å
Pb ×4 at 0.0000 0.0000 0.0000; neighbours 8 Li at 3.00 Å, 6 Ca at 3.46 Å
Volume 83.2 Å³ per formula unit, formation energy -45 kcal/mol

### Ba4CoTa10O30
Space group Cm (No. 8), 90 atoms in the conventional cell
Cell: a = 17.031 Å, b = 10.152 Å, c = 7.763 Å, β = 117.11 °
Ba ×2 at 0.2439 0.5000 0.2423; neighbours 15 O at 2.65–3.47 Å
Ba ×2 at 0.2574 0.5000 0.7566; neighbours 15 O at 2.78–3.63 Å
Ba ×2 at 0.8484 0.5000 0.3469; neighbours 15 O at 2.64–3.39 Å
Ba ×2 at 0.8376 0.5000 0.8366; neighbours 13 O at 2.71–3.51 Å
Ta ×2 at 0.0491 0.5000 0.2898; neighbours 6 O at 1.90–2.03 Å
Ta ×2 at 0.0481 0.5000 0.7906; neighbours 6 O at 1.91–2.02 Å
Ta ×4 at 0.1707 0.1831 0.9206; neighbours 6 O at 1.91–2.11 Å
Ta ×4 at 0.1708 0.1833 0.4195; neighbours 6 O at 1.90–2.11 Å
Ta ×4 at 0.9188 0.1866 0.1702; neighbours 6 O at 1.89–2.10 Å
Ta ×4 at 0.9189 0.1867 0.6684; neighbours 6 O at 1.89–2.10 Å
Co ×2 at 0.5252 0.5000 0.0257; neighbours 6 O at 2.14–2.17 Å
O ×2 at 0.3813 0.5000 0.5967; neighbours 2 Ta at 2.00 Å, 2 Ba at 2.68–2.89 Å
O ×2 at 0.3816 0.5000 0.1676; neighbours 2 Ta at 1.99 Å, 2 Ba at 2.66–2.92 Å
O ×4 at 0.0510 0.1336 0.8388; neighbours 2 Ta at 1.91–2.10 Å, 1 Co at 2.17 Å
O ×4 at 0.0510 0.1337 0.2643; neighbours 2 Ta at 1.90–2.10 Å, 1 Co at 2.17 Å
O ×4 at 0.9263 0.2061 0.4270; neighbours 2 Ta at 1.94 Å, 2 Ba at 3.21–3.47 Å
O ×4 at 0.9188 0.1387 0.9195; neighbours 2 Ta at 2.01 Å, 1 Co at 2.14 Å, 1 Ba at 2.82 Å
O ×4 at 0.9559 0.3696 0.7378; neighbours 2 Ta at 1.95 Å, 2 Ba at 2.80–3.04 Å
O ×4 at 0.9553 0.3697 0.1761; neighbours 2 Ta at 1.95 Å, 2 Ba at 2.81–3.00 Å
O ×2 at 0.7208 0.5000 0.9878; neighbours 2 Ta at 2.01 Å, 2 Ba at 2.64–2.73 Å
O ×2 at 0.7208 0.5000 0.4549; neighbours 2 Ta at 2.01 Å, 2 Ba at 2.66–2.71 Å
O ×2 at 0.0691 0.5000 0.0684; neighbours 2 Ta at 1.90–2.02 Å, 2 Ba at 2.65–3.51 Å
O ×2 at 0.0294 0.5000 0.5287; neighbours 2 Ta at 1.91–2.03 Å, 2 Ba at 2.75–3.46 Å
O ×4 at 0.6773 0.6634 0.6779; neighbours 2 Ta at 1.95–1.97 Å, 2 Ba at 2.94–3.63 Å
O ×4 at 0.1954 0.2002 0.1960; neighbours 2 Ta at 1.97–1.99 Å, 2 Ba at 3.08–3.13 Å
O ×4 at 0.8017 0.2472 0.0332; neighbours 2 Ta at 1.89–2.11 Å, 4 Ba at 3.16–3.37 Å
O ×4 at 0.8019 0.2478 0.5722; neighbours 2 Ta at 1.89–2.11 Å, 4 Ba at 3.15–3.40 Å
O ×4 at 0.1450 0.3704 0.8746; neighbours 2 Ta at 1.95–1.97 Å, 2 Ba at 2.80–2.89 Å
O ×4 at 0.1450 0.3702 0.4179; neighbours 2 Ta at 1.95–1.98 Å, 2 Ba at 2.78–2.92 Å
Volume 597.4 Å³ per formula unit, formation energy -3280 kcal/mol

### K2AgTbCl6
Space group Fm-3m (No. 225), 40 atoms in the conventional cell
Cell: a = 10.560 Å
K ×8 at 0.7500 0.7500 0.7500; neighbours 12 Cl at 3.73 Å
Tb ×4 at 0.5000 0.0000 0.5000; neighbours 6 Cl at 2.61 Å
Ag ×4 at 0.5000 0.0000 0.0000; neighbours 6 Cl at 2.67 Å
Cl ×24 at 0.2474 0.0000 0.0000; neighbours 1 Tb at 2.61 Å, 1 Ag at 2.67 Å, 4 K at 3.73 Å
Volume 294.4 Å³ per formula unit, formation energy -474 kcal/mol